Crystal structures of CoFe2Se4 (calculated, machine-learned potential, ±5 kJ/mol)

A) P1, 123.8 Å³ per formula unit, energy above the lowest 139.4 kJ/mol; a = 5.014 Å, b = 5.025 Å, c = 6.010 Å, α = 114.2 °, β = 112.4 °, γ = 92.9 °
   Fe (0.615, 0.993, 0.828): 6 Se at 2.40–2.66 Å
   Fe (0.853, 0.598, 0.244): 6 Se at 2.42–2.67 Å
   Co (0.436, 0.184, 0.260): 6 Se at 2.38–2.63 Å
   Se (0.933, 0.155, 0.302): 3 Fe at 2.41–2.66 Å, 2 Co at 2.43–2.63 Å
   Se (0.402, 0.708, 0.320): 3 Fe at 2.51–2.60 Å, 2 Co at 2.53–2.57 Å
   Se (0.643, 0.441, 0.762): 3 Fe at 2.42–2.65 Å, 1 Co at 2.48 Å
   Se (0.118, 0.919, 0.785): 1 Co at 2.38 Å, 3 Fe at 2.40–2.67 Å

B) C2/m, 115.7 Å³ per formula unit, energy above the lowest 0.0 kJ/mol; a = 12.295 Å, b = 3.462 Å, c = 6.099 Å, β = 117.0 °
   Fe (0.741, 0.000, 0.193): 6 Se at 2.39–2.60 Å
   Co (0.000, 0.000, 0.500): 6 Se at 2.40–2.44 Å
   Se (0.635, 0.000, 0.479): 2 Co at 2.44 Å, 3 Fe at 2.56–2.60 Å
   Se (0.896, 0.000, 0.059): 3 Fe at 2.39–2.42 Å, 1 Co at 2.40 Å

C) Cm, 116.2 Å³ per formula unit, energy above the lowest 11.9 kJ/mol; a = 12.289 Å, b = 3.498 Å, c = 6.088 Å, β = 117.4 °
   Fe (0.000, 0.500, 0.499): 6 Se at 2.39–2.48 Å
   Fe (0.261, 0.500, 0.801): 6 Se at 2.39–2.57 Å
   Co (0.238, 0.000, 0.202): 6 Se at 2.37–2.52 Å
   Se (0.112, 0.500, 0.952): 2 Co at 2.37 Å, 2 Fe at 2.40–2.45 Å
   Se (0.390, 0.000, 0.058): 3 Fe at 2.39 Å, 1 Co at 2.40 Å
   Se (0.137, 0.000, 0.473): 4 Fe at 2.48–2.57 Å, 1 Co at 2.48 Å
   Se (0.361, 0.500, 0.516): 3 Fe at 2.48–2.55 Å, 2 Co at 2.52 Å